## Mg5Si6 polymorphs (computed, ±1.7 kcal/mol)

A) P1, 212.0 Å³ per formula unit, relative energy 8.1 kcal/mol; a = 4.543 Å, b = 6.005 Å, c = 16.249 Å, α = 88.5 °, β = 86.7 °, γ = 73.3 °
   Mg: 4 to 7 Si at 2.59–3.15 Å, 2 to 4 Mg at 2.99–3.38 Å
   Si: 1 to 4 Si at 2.34–2.54 Å, 2 to 6 Mg at 2.59–3.15 Å

B) P1, 201.0 Å³ per formula unit, relative energy 11.7 kcal/mol; a = 3.845 Å, b = 7.136 Å, c = 15.055 Å, α = 101.7 °, β = 95.7 °, γ = 91.7 °
   Mg: 4 to 8 Si at 2.65–3.14 Å, 3 to 8 Mg at 2.96–3.47 Å
   Si: 1 to 4 Si at 2.37–2.59 Å, 3 to 7 Mg at 2.65–3.14 Å

C) C2/m, 197.0 Å³ per formula unit, relative energy 0.0 kcal/mol; a = 14.980 Å, b = 4.087 Å, c = 6.862 Å, β = 110.3 °
   Mg: 4 to 8 Si at 2.69–3.00 Å, 4 to 8 Mg at 3.17–3.40 Å
   Si: 2 to 4 Si at 2.37–2.50 Å, 3 to 7 Mg at 2.69–3.00 Å